# Crystal structures (computed, ±3 kJ/mol per atom)

### Li14Be6B9O27
Space group P1 (No. 1), 112 atoms in the conventional cell
Cell: a = 7.713 Å, b = 7.724 Å, c = 18.868 Å, α = 89.19 °, β = 89.02 °, γ = 60.05 °
Li: neighbours 3 to 5 O at 1.87–2.39 Å
Be: neighbours 4 O at 1.59–1.72 Å
B: neighbours 3 O at 1.33–1.39 Å
O: neighbours 1 B at 1.33–1.39 Å, 1 to 3 Li at 1.87–2.39 Å, 0 to 1 Be at 1.59–1.72 Å
Volume 486.9 Å³ per formula unit, formation energy -14557 kJ/mol

### LiSr2BeB3O8
Space group P2_1/c (No. 14), 60 atoms in the conventional cell
Cell: a = 8.556 Å, b = 6.462 Å, c = 12.833 Å, β = 106.99 °
Sr ×4 at 0.8596 0.2449 0.9275
Sr ×4 at 0.4646 0.8942 0.8428
Li ×4 at 0.8737 0.7717 0.8293
Be ×4 at 0.1779 0.5728 0.8455
B ×4 at 0.2393 0.2677 0.9858
B ×4 at 0.4392 0.3498 0.8811
B ×4 at 0.9036 0.4526 0.7060
O ×4 at 0.3845 0.2279 0.9566
O ×4 at 0.1405 0.4284 0.9400
O ×4 at 0.2095 0.1406 0.0607
O ×4 at 0.3635 0.5296 0.8431
O ×4 at 0.5598 0.2651 0.8476
O ×4 at 0.0605 0.5264 0.7229
O ×4 at 0.1517 0.8100 0.8780
O ×4 at 0.8090 0.5100 0.7694
Volume 169.6 Å³ per formula unit, formation energy -4402 kJ/mol

* * *

# Crystal structures (±0.05 eV per atom)

### MgBeB
Space group F-43m (No. 216), 12 atoms in the conventional cell
Cell: a = 5.215 Å
Mg ×4 at 0.5000 0.5000 0.5000; neighbours 4 B at 2.26 Å, 6 Be at 2.61 Å
Be ×4 at 0.0000 0.0000 0.0000; neighbours 6 Mg at 2.61 Å
B ×4 at 0.2500 0.7500 0.7500; neighbours 4 Mg at 2.26 Å
Volume 35.5 Å³ per formula unit, formation energy 1.17 eV per formula unit

### Na2Be4B4O11
Space group P1 (No. 1), 168 atoms in the conventional cell
Cell: a = 8.813 Å, b = 12.675 Å, c = 15.173 Å, α = 90.00 °, β = 90.02 °, γ = 110.23 °
Na: neighbours 6 to 8 O at 2.18–3.04 Å
Be: neighbours 4 O at 1.57–1.69 Å
B: neighbours 3 O at 1.35–1.41 Å
O: neighbours 1 to 2 B at 1.35–1.41 Å, 0 to 2 Be at 1.57–1.69 Å, 0 to 3 Na at 2.18–3.04 Å
Volume 198.8 Å³ per formula unit, formation energy −59.64 eV per formula unit

### Na3Be3B3P6O25
Space group P2_13 (No. 198), 160 atoms in the conventional cell
Cell: a = 12.349 Å
Na ×4 at 0.8749 0.8749 0.8749; neighbours 6 O at 2.58–2.61 Å
Na ×4 at 0.1889 0.1889 0.1889; neighbours 3 O at 2.46 Å
Na ×4 at 0.5611 0.5611 0.5611; neighbours 3 O at 2.47 Å
Be ×12 at 0.6903 0.0600 0.8743; neighbours 4 O at 1.57–1.64 Å
B ×12 at 0.6247 0.6295 0.8791; neighbours 4 O at 1.45 Å
P ×12 at 0.5896 0.8495 0.8374; neighbours 4 O at 1.50–1.56 Å
P ×12 at 0.5883 0.0997 0.6594; neighbours 4 O at 1.50–1.56 Å
O ×12 at 0.5754 0.6131 0.1838; neighbours 1 P at 1.50 Å, 1 Be at 1.57 Å, 1 Na at 2.58 Å
O ×12 at 0.6464 0.1220 0.7655; neighbours 1 P at 1.52 Å, 1 Be at 1.64 Å, 1 Na at 2.46 Å
O ×12 at 0.6726 0.9346 0.8623; neighbours 1 P at 1.50 Å, 1 Be at 1.57 Å, 1 Na at 2.61 Å
O ×12 at 0.5340 0.5973 0.8105; neighbours 1 B at 1.46 Å, 1 P at 1.56 Å
O ×12 at 0.6484 0.7437 0.8650; neighbours 1 B at 1.45 Å, 1 P at 1.53 Å
O ×4 at 0.3754 0.3754 0.3754
O ×12 at 0.6287 0.1056 0.9827; neighbours 1 P at 1.52 Å, 1 Be at 1.64 Å, 1 Na at 2.47 Å
O ×12 at 0.5608 0.8456 0.7149; neighbours 1 B at 1.46 Å, 1 P at 1.56 Å
O ×12 at 0.6013 0.6140 0.9931; neighbours 1 B at 1.45 Å, 1 P at 1.53 Å
Volume 470.8 Å³ per formula unit, formation energy −102.72 eV per formula unit

### Be2BO5
Space group C2 (No. 5), 16 atoms in the conventional cell
Cell: a = 7.665 Å, b = 4.419 Å, c = 6.090 Å, β = 128.36 °
Be ×4 at 0.7181 0.0030 0.1001; neighbours 4 O at 1.60–1.68 Å
B ×2 at 0.0000 0.0072 0.0000; neighbours 3 O at 1.37 Å
O ×4 at 0.8954 0.9805 0.4522; neighbours 1 O at 1.32 Å, 1 Be at 1.68 Å
O ×2 at 0.0000 0.3177 0.0000; neighbours 1 B at 1.37 Å, 2 Be at 1.60 Å
O ×4 at 0.3360 0.3545 0.9814; neighbours 1 B at 1.37 Å, 2 Be at 1.60 Å
Volume 80.9 Å³ per formula unit, formation energy −18.78 eV per formula unit

### RbBe4B3O9
Space group Pnma (No. 62), 68 atoms in the conventional cell
Cell: a = 8.479 Å, b = 13.212 Å, c = 6.236 Å
Rb ×4 at 0.9353 0.2500 0.1742; neighbours 12 O at 2.97–3.46 Å
Be ×8 at 0.2804 0.3564 0.8524; neighbours 4 O at 1.58–1.66 Å
Be ×8 at 0.4371 0.5570 0.0945; neighbours 4 O at 1.59–1.64 Å
B ×4 at 0.0514 0.2500 0.6894; neighbours 3 O at 1.36 Å
B ×8 at 0.1764 0.4636 0.1941; neighbours 3 O at 1.34–1.39 Å
O ×8 at 0.0259 0.6610 0.3450; neighbours 1 B at 1.36 Å, 2 Be at 1.61–1.66 Å, 2 Rb at 3.24–3.46 Å
O ×8 at 0.0500 0.0367 0.3358; neighbours 1 B at 1.39 Å, 2 Be at 1.62 Å, 1 Rb at 3.15 Å
O ×8 at 0.2393 0.0539 0.6808; neighbours 1 B at 1.39 Å, 2 Be at 1.59–1.63 Å
O ×8 at 0.2870 0.6199 0.5831; neighbours 1 B at 1.34 Å, 1 Be at 1.58 Å, 2 Rb at 2.97 Å
O ×4 at 0.7955 0.7500 0.2418; neighbours 1 B at 1.37 Å, 2 Be at 1.65 Å, 2 Rb at 3.33–3.46 Å
Volume 174.6 Å³ per formula unit, formation energy −49.69 eV per formula unit

### Sr2Be2B2O7
Space group P-6c2 (No. 188), 26 atoms in the conventional cell
Cell: a = 4.666 Å, c = 15.420 Å
Sr ×2 at 0.0000 0.0000 0.7500; neighbours 6 O at 2.49 Å
Sr ×2 at 0.0000 0.0000 0.0000; neighbours 9 O at 2.69–2.75 Å
Be ×4 at 0.3333 0.6667 0.1015; neighbours 4 O at 1.57–1.65 Å
B ×4 at 0.6667 0.3333 0.6353; neighbours 3 O at 1.37 Å
O ×12 at 0.9754 0.3657 0.1365; neighbours 1 B at 1.37 Å, 1 Be at 1.65 Å, 2 Sr at 2.49–2.75 Å
O ×2 at 0.3333 0.6667 0.0000; neighbours 2 Be at 1.57 Å, 3 Sr at 2.69 Å
Volume 145.3 Å³ per formula unit, formation energy −40.87 eV per formula unit

### SrBeB2O5
Space group P2_1/c (No. 14), 36 atoms in the conventional cell
Cell: a = 5.212 Å, b = 3.825 Å, c = 17.500 Å, β = 99.35 °
Sr ×4 at 0.2160 0.6481 0.9286; neighbours 9 O at 2.48–2.83 Å
Be ×4 at 0.1079 0.7694 0.7132; neighbours 4 O at 1.60–1.65 Å
B ×4 at 0.7020 0.0123 0.9008; neighbours 3 O at 1.36–1.40 Å
B ×4 at 0.4027 0.2836 0.7858; neighbours 4 O at 1.45–1.49 Å
O ×4 at 0.4574 0.1288 0.8647; neighbours 2 B at 1.40–1.49 Å, 2 Sr at 2.58–2.69 Å
O ×4 at 0.1592 0.4747 0.7802; neighbours 1 B at 1.45 Å, 2 Be at 1.62 Å, 1 Sr at 2.65 Å
O ×4 at 0.9186 0.1210 0.8731; neighbours 1 B at 1.36 Å, 1 Be at 1.60 Å, 2 Sr at 2.48–2.63 Å
O ×4 at 0.3747 0.0092 0.7253; neighbours 2 B at 1.48 Å, 1 Be at 1.65 Å
O ×4 at 0.7174 0.8042 0.9642; neighbours 1 B at 1.36 Å, 4 Sr at 2.53–2.83 Å
Volume 86.0 Å³ per formula unit, formation energy −27.92 eV per formula unit

### Be2YB5O11
Space group Pna2_1 (No. 33), 76 atoms in the conventional cell
Cell: a = 25.528 Å, b = 4.316 Å, c = 6.629 Å
Y ×4 at 0.9197 0.8626 0.3674; neighbours 8 O at 2.27–2.56 Å
Be ×4 at 0.7910 0.1694 0.4518; neighbours 4 O at 1.59–1.65 Å
Be ×4 at 0.7935 0.6673 0.2277; neighbours 4 O at 1.59–1.65 Å
B ×4 at 0.8698 0.3753 0.0396; neighbours 3 O at 1.35–1.39 Å
B ×4 at 0.8707 0.1452 0.7086; neighbours 3 O at 1.35–1.38 Å
B ×4 at 0.9433 0.0257 0.9391; neighbours 4 O at 1.46–1.47 Å
B ×4 at 0.9979 0.5377 0.9607; neighbours 3 O at 1.34–1.40 Å
B ×4 at 0.7517 0.1819 0.0869; neighbours 3 O at 1.36 Å
O ×4 at 0.8497 0.3528 0.8451; neighbours 2 B at 1.38 Å
O ×4 at 0.0474 0.6310 0.9288; neighbours 1 B at 1.34 Å, 2 Y at 2.33–2.38 Å
O ×4 at 0.9172 0.9903 0.7450; neighbours 2 B at 1.38–1.46 Å, 1 Y at 2.56 Å
O ×4 at 0.9906 0.2207 0.9269; neighbours 2 B at 1.40–1.47 Å, 1 Y at 2.35 Å
O ×4 at 0.9076 0.1579 0.0877; neighbours 2 B at 1.38–1.46 Å, 1 Y at 2.27 Å
O ×4 at 0.8496 0.0849 0.5259; neighbours 1 B at 1.35 Å, 1 Be at 1.62 Å, 1 Y at 2.29 Å
O ×4 at 0.8542 0.5821 0.1792; neighbours 1 B at 1.35 Å, 1 Be at 1.63 Å, 1 Y at 2.41 Å
O ×4 at 0.9569 0.7226 0.0223; neighbours 2 B at 1.38–1.46 Å, 1 Y at 2.55 Å
O ×4 at 0.7838 0.0329 0.2217; neighbours 1 B at 1.37 Å, 2 Be at 1.60–1.65 Å
O ×4 at 0.7521 0.4972 0.0855; neighbours 1 B at 1.36 Å, 2 Be at 1.59 Å
O ×4 at 0.7201 0.0315 0.9538; neighbours 1 B at 1.36 Å, 2 Be at 1.59–1.65 Å
Volume 182.6 Å³ per formula unit, formation energy −57.57 eV per formula unit